Relaxed crystal structures (computed, machine-learned potential, ±5 kJ/mol per atom)

Na4SrGe6O15
Space group P6_3/m (No. 176), 52 atoms in the conventional cell
Cell: a = 10.886 Å, c = 5.857 Å
Na ×6 at 0.2858 0.1243 0.2500
Na ×2 at 0.0000 0.0000 0.0000
Sr ×2 at 0.6667 0.3333 0.2500
Ge ×6 at 0.1747 0.7870 0.2500
Ge ×6 at 0.0000 0.5000 0.0000
O ×6 at 0.4592 0.3809 0.2500
O ×6 at 0.0875 0.8819 0.2500
O ×12 at 0.1529 0.6860 0.0045
O ×6 at 0.3608 0.9140 0.2500
Volume 300.6 Å³ per formula unit, formation energy -5509 kJ/mol

---

LiMg14Y
Space group Amm2 (No. 38), 32 atoms in the conventional cell
Cell: a = 10.284 Å, b = 6.416 Å, c = 11.301 Å
Li ×2 at 0.5000 0.0000 0.6607
Y ×2 at 0.5000 0.5000 0.6736
Mg ×2 at 0.0000 0.5000 0.6662
Mg ×2 at 0.0000 0.0000 0.6668
Mg ×4 at 0.5000 0.7586 0.4262
Mg ×4 at 0.0000 0.7463 0.4156
Mg ×8 at 0.2470 0.7497 0.5818
Mg ×4 at 0.2446 0.0000 0.3328
Mg ×4 at 0.2630 0.5000 0.3277
Volume 372.8 Å³ per formula unit, formation energy 1 kJ/mol